Crystal structures (computed, ±1.2 kcal/mol per atom)

### LiFeF4
Space group Pnma (No. 62), 24 atoms in the conventional cell
Cell: a = 9.742 Å, b = 6.055 Å, c = 4.498 Å
Li ×4; neighbours 6 F at 1.94–2.25 Å
Fe ×4; neighbours 6 F at 1.86–1.99 Å
F ×4; neighbours 1 Li at 1.94 Å, 2 Fe at 1.99 Å
F ×8; neighbours 1 Fe at 1.86 Å, 2 Li at 1.94–2.25 Å
F ×4; neighbours 2 Fe at 1.96 Å, 1 Li at 2.06 Å
Volume 66.3 Å³ per formula unit, formation energy -378 kcal/mol

---

### LiAu3
Space group P6_3/mmc (No. 194), 8 atoms in the conventional cell
Cell: a = 5.568 Å, c = 4.690 Å
Li ×2; neighbours 12 Au at 2.78–2.83 Å
Au ×6; neighbours 8 Au at 2.75–2.85 Å, 4 Li at 2.78–2.83 Å
Volume 63.0 Å³ per formula unit, formation energy -26 kcal/mol

---

### MgV2P2O10
Space group P1 (No. 1), 15 atoms in the conventional cell
Cell: a = 5.142 Å, b = 5.304 Å, c = 7.060 Å, α = 107.29 °, β = 107.68 °, γ = 98.06 °
Mg ×1; neighbours 5 O at 2.00–2.11 Å
V ×1; neighbours 6 O at 1.67–2.03 Å
V ×1; neighbours 6 O at 1.62–2.18 Å
P ×1; neighbours 4 O at 1.50–1.55 Å
P ×1; neighbours 4 O at 1.52–1.57 Å
O ×1; neighbours 1 P at 1.55 Å, 1 V at 2.01 Å, 1 Mg at 2.07 Å
O ×1; neighbours 1 P at 1.55 Å, 1 V at 2.05 Å, 1 Mg at 2.05 Å
O ×1; neighbours 1 P at 1.52 Å, 1 V at 1.88 Å
O ×1; neighbours 1 P at 1.52 Å, 1 V at 1.93 Å
O ×1; neighbours 1 P at 1.50 Å, 1 V at 1.97 Å
O ×1; neighbours 1 P at 1.55 Å, 1 V at 2.02 Å, 1 Mg at 2.04 Å
O ×1; neighbours 1 P at 1.53 Å, 1 V at 2.00 Å
O ×1; neighbours 1 P at 1.57 Å, 1 V at 1.99 Å, 1 Mg at 2.11 Å
O ×1; neighbours 2 V at 1.67–2.18 Å, 1 Mg at 2.00 Å
O ×1; neighbours 2 V at 1.62–2.03 Å
Volume 169.4 Å³ per formula unit, formation energy -913 kcal/mol

---

### ZnNiP2O7
Space group P2_1/c (No. 14), 44 atoms in the conventional cell
Cell: a = 6.928 Å, b = 8.255 Å, c = 8.962 Å, β = 113.82 °
Zn ×4; neighbours 5 O at 1.95–2.09 Å
Ni ×4; neighbours 6 O at 2.02–2.15 Å
P ×4; neighbours 4 O at 1.49–1.59 Å
P ×4; neighbours 4 O at 1.52–1.57 Å
O ×4; neighbours 2 P at 1.57–1.59 Å
O ×4; neighbours 1 P at 1.49 Å, 1 Zn at 1.95 Å
O ×4; neighbours 1 P at 1.52 Å, 1 Zn at 2.09 Å, 1 Ni at 2.15 Å
O ×4; neighbours 1 P at 1.52 Å, 2 Ni at 2.02–2.09 Å
O ×4; neighbours 1 P at 1.52 Å, 1 Zn at 2.02 Å, 1 Ni at 2.11 Å
O ×4; neighbours 1 P at 1.52 Å, 1 Ni at 2.05 Å, 1 Zn at 2.07 Å
O ×4; neighbours 1 P at 1.52 Å, 1 Ni at 2.03 Å, 1 Zn at 2.04 Å
Volume 117.2 Å³ per formula unit, formation energy -572 kcal/mol

---

### Sc3Pb
Space group I4/mmm (No. 139), 8 atoms in the conventional cell
Cell: a = 4.332 Å, c = 9.858 Å
Sc ×4; neighbours 8 Sc at 3.06–3.28 Å, 4 Pb at 3.28 Å
Sc ×2; neighbours 4 Pb at 3.06 Å, 8 Sc at 3.28 Å
Pb ×2; neighbours 12 Sc at 3.06–3.28 Å
Volume 92.5 Å³ per formula unit, formation energy -33 kcal/mol

---

### SmPd2Cd20
Space group Fd-3m (No. 227), 184 atoms in the conventional cell
Cell: a = 15.535 Å
Sm ×8; neighbours 16 Cd at 3.36–3.39 Å
Cd ×96; neighbours 10 Cd at 2.84–3.29 Å, 1 Pd at 3.05 Å, 1 Sm at 3.39 Å
Cd ×48; neighbours 2 Pd at 2.75 Å, 10 Cd at 2.92–3.08 Å
Cd ×16; neighbours 12 Cd at 3.29 Å, 2 Sm at 3.36 Å
Pd ×16; neighbours 12 Cd at 2.75–3.05 Å
Volume 468.6 Å³ per formula unit, formation energy -117 kcal/mol

* * *

Crystal structures (±5 kJ/mol per atom)

Na4Ge2Se5
Space group P2_1/c (No. 14), 88 atoms in the conventional cell
Cell: a = 12.997 Å, b = 11.962 Å, c = 13.999 Å, β = 92.87 °
Na ×4 at 0.9029 0.1187 0.0583; neighbours 6 Se at 2.94–3.33 Å
Na ×4 at 0.4868 0.4086 0.7328; neighbours 6 Se at 2.98–3.38 Å
Na ×4 at 0.1954 0.9100 0.6455; neighbours 6 Se at 2.89–3.22 Å
Na ×4 at 0.3898 0.8670 0.0371; neighbours 6 Se at 3.00–3.21 Å
Na ×4 at 0.0888 0.1211 0.4497; neighbours 6 Se at 2.96–3.08 Å
Na ×4 at 0.0125 0.1608 0.7329; neighbours 6 Se at 2.95–3.25 Å
Na ×4 at 0.2941 0.1417 0.8416; neighbours 6 Se at 2.96–3.17 Å
Na ×4 at 0.4228 0.1332 0.5697; neighbours 6 Se at 2.94–3.52 Å
Ge ×4 at 0.2224 0.1654 0.0782; neighbours 3 Se at 2.33 Å, 1 Ge at 2.42 Å
Ge ×4 at 0.6761 0.2982 0.2142; neighbours 3 Se at 2.31–2.44 Å, 1 Ge at 2.40 Å
Ge ×4 at 0.1731 0.0522 0.2121; neighbours 3 Se at 2.31–2.43 Å, 1 Ge at 2.42 Å
Ge ×4 at 0.7221 0.4090 0.0803; neighbours 3 Se at 2.30–2.44 Å, 1 Ge at 2.40 Å
Se ×4 at 0.3936 0.6151 0.0482; neighbours 1 Ge at 2.30 Å, 5 Na at 2.98–3.38 Å
Se ×4 at 0.1024 0.3689 0.4522; neighbours 1 Ge at 2.33 Å, 5 Na at 2.97–3.25 Å
Se ×4 at 0.1927 0.6420 0.6658; neighbours 2 Ge at 2.43 Å, 4 Na at 3.09–3.33 Å
Se ×4 at 0.7012 0.1142 0.1672; neighbours 1 Ge at 2.32 Å, 5 Na at 2.90–3.10 Å
Se ×4 at 0.7092 0.9069 0.6537; neighbours 2 Ge at 2.41–2.44 Å, 4 Na at 3.07–3.52 Å
Se ×4 at 0.9949 0.5901 0.2511; neighbours 1 Ge at 2.31 Å, 5 Na at 2.94–3.06 Å
Se ×4 at 0.1089 0.8705 0.4540; neighbours 1 Ge at 2.32 Å, 5 Na at 2.89–3.02 Å
Se ×4 at 0.2111 0.1533 0.6401; neighbours 1 Ge at 2.34 Å, 5 Na at 2.92–3.06 Å
Se ×4 at 0.4861 0.8406 0.2350; neighbours 1 Ge at 2.31 Å, 5 Na at 2.94–3.11 Å
Se ×4 at 0.3890 0.1194 0.0373; neighbours 1 Ge at 2.33 Å, 5 Na at 2.96–3.11 Å
Volume 271.7 Å³ per formula unit, formation energy -1023 kJ/mol

---

KClO3
Space group P2_1/m (No. 11), 10 atoms in the conventional cell
Cell: a = 4.599 Å, b = 5.524 Å, c = 6.850 Å, β = 108.18 °
K ×2 at 0.3503 0.7500 0.2084; neighbours 9 O at 2.77–3.06 Å, 7 Cl at 3.49–3.84 Å
Cl ×2 at 0.0521 0.7500 0.6729; neighbours 3 O at 1.48 Å, 7 K at 3.49–3.84 Å
O ×4 at 0.8387 0.0346 0.1956; neighbours 1 Cl at 1.48 Å, 3 K at 2.77–2.89 Å
O ×2 at 0.2863 0.2500 0.3830; neighbours 1 Cl at 1.48 Å, 3 K at 2.78–3.06 Å
Volume 82.7 Å³ per formula unit, formation energy -407 kJ/mol

---

La2AlGe3
Space group Imm2 (No. 44), 12 atoms in the conventional cell
Cell: a = 4.310 Å, b = 4.477 Å, c = 14.450 Å
La ×2 at 0.0000 0.5000 0.3779; neighbours 10 Ge at 3.19–3.35 Å, 2 Al at 3.32 Å, 8 La at 4.18–4.48 Å
La ×2 at 0.5000 0.5000 0.1221; neighbours 8 Ge at 3.18–3.32 Å, 4 Al at 3.35 Å, 8 La at 4.18–4.48 Å
Al ×2 at 0.0000 0.0000 0.2085; neighbours 3 Ge at 2.43–2.46 Å, 6 La at 3.32–3.35 Å
Ge ×2 at 0.5000 0.0000 0.4605; neighbours 3 Ge at 2.45–2.52 Å, 6 La at 3.18–3.33 Å
Ge ×2 at 0.5000 0.0000 0.2908; neighbours 1 Ge at 2.45 Å, 2 Al at 2.46 Å, 6 La at 3.31–3.35 Å
Ge ×2 at 0.0000 0.0000 0.0403; neighbours 1 Al at 2.43 Å, 2 Ge at 2.52 Å, 6 La at 3.19–3.32 Å
Volume 139.4 Å³ per formula unit, formation energy -436 kJ/mol